Crystal structures of BaH4O6 (calculated, ±1.7 kcal/mol)

A) C2/c, 117.4 Å³ per formula unit, energy above the lowest 0.0 kcal/mol; a = 10.310 Å, b = 5.012 Å, c = 9.850 Å, β = 112.7 °
   Ba: 12 O at 2.75–3.08 Å
   H: 1 O at 0.96–0.99 Å
   O: 0 to 1 O at 1.33 Å, 2 Ba at 2.75–3.08 Å, 0 to 2 H at 0.96–0.99 Å

B) C2, 119.3 Å³ per formula unit, energy above the lowest 9.7 kcal/mol; a = 7.766 Å, b = 9.437 Å, c = 6.526 Å, β = 93.6 °
   Ba: 12 O at 2.76–3.44 Å
   H: 1 O at 0.97–1.02 Å
   O: 0 to 2 H at 0.97–1.02 Å, 0 to 1 O at 1.33–1.48 Å, 2 Ba at 2.76–3.44 Å

C) P1, 115.2 Å³ per formula unit, energy above the lowest 22.0 kcal/mol; a = 5.985 Å, b = 6.032 Å, c = 6.500 Å, α = 85.6 °, β = 89.1 °, γ = 80.1 °
   Ba: 12 to 14 O at 2.64–3.56 Å
   H: 1 O at 0.98–1.09 Å
   O: 0 to 1 H at 0.98–1.09 Å, 1 O at 1.46–1.48 Å, 2 to 3 Ba at 2.64–3.56 Å

D) C2/c, 105.9 Å³ per formula unit, energy above the lowest 14.8 kcal/mol; a = 8.449 Å, b = 6.292 Å, c = 8.006 Å, β = 95.6 °
   Ba: 14 O at 2.77–3.50 Å
   H: 1 O at 1.02 Å
   O: 0 to 1 H at 1.02 Å, 1 O at 1.47 Å, 2 to 3 Ba at 2.77–3.50 Å

---

Crystal structures of BaH2 (±0.5 kcal/mol)

1) Pnma, 53.9 Å³ per formula unit, energy above the lowest 0.0 kcal/mol; a = 6.748 Å, b = 4.101 Å, c = 7.785 Å
   Ba (0.760, 0.250, 0.386): 9 H at 2.58–2.96 Å
   H (0.529, 0.250, 0.681): 5 Ba at 2.78–2.96 Å
   H (0.355, 0.750, 0.929): 4 Ba at 2.58–2.62 Å

2) P6_3/mmc, 49.4 Å³ per formula unit, energy above the lowest 1.2 kcal/mol; a = 4.397 Å, c = 5.905 Å
   Ba (0.667, 0.333, 0.750): 11 H at 2.54–2.95 Å
   H (0.333, 0.667, 0.750): 5 Ba at 2.54–2.95 Å
   H (0.000, 0.000, 0.500): 6 Ba at 2.94 Å

---

Crystal structures of BaH2S5O6 (±9 kJ/mol)

A) P1, 260.9 Å³ per formula unit, energy above the lowest 1.0 kJ/mol; a = 4.846 Å, b = 10.238 Å, c = 11.090 Å, α = 107.4 °, β = 96.0 °, γ = 90.4 °
   Ba: 8 O at 2.63–3.02 Å, 1 H at 2.99 Å
   H: 0 to 1 Ba at 2.99 Å
   S: 0 to 3 O at 1.44–1.47 Å, 1 to 2 S at 2.04–2.10 Å
   O: 1 S at 1.44–1.47 Å, 1 to 2 Ba at 2.63–3.02 Å
B) P-1, 265.3 Å³ per formula unit, energy above the lowest 0.0 kJ/mol; a = 4.824 Å, b = 10.227 Å, c = 21.531 Å, α = 87.4 °, β = 90.0 °, γ = 90.0 °
   Ba: 8 O at 2.64–3.02 Å, 1 H at 2.94 Å
   H: 0 to 1 Ba at 2.94 Å
   S: 1 to 2 S at 2.04–2.10 Å, 0 to 3 O at 1.44–1.47 Å
   O: 1 S at 1.44–1.47 Å, 1 to 2 Ba at 2.64–3.02 Å

---

Relaxed crystal structures (±0.05 eV per atom)

BaH16O10
Space group P1 (No. 1), 54 atoms in the conventional cell
Cell: a = 6.337 Å, b = 6.359 Å, c = 11.452 Å, α = 94.23 °, β = 94.64 °, γ = 90.20 °
Ba ×1 at 0.9721 0.9702 0.5074; neighbours 8 O at 2.75–2.80 Å
Ba ×1 at 0.0447 0.0345 0.9950; neighbours 8 O at 2.68–2.81 Å
H ×1 at 0.2082 0.3404 0.3800; neighbours 1 O at 0.99 Å
H ×1 at 0.9724 0.4096 0.3799; neighbours 1 O at 0.98 Å
H ×1 at 0.7725 0.6457 0.2920; neighbours 1 O at 0.96 Å
H ×1 at 0.6491 0.5508 0.3915; neighbours 1 O at 1.03 Å
H ×1 at 0.5569 0.2120 0.3832; neighbours 1 O at 1.00 Å
H ×1 at 0.4972 0.9738 0.3722; neighbours 1 O at 0.98 Å
H ×1 at 0.3380 0.6647 0.3907; neighbours 1 O at 1.00 Å
H ×1 at 0.2429 0.7853 0.2845; neighbours 1 O at 0.98 Å
H ×1 at 0.7973 0.2832 0.7845; neighbours 1 O at 0.97 Å
H ×1 at 0.7476 0.4175 0.8983; neighbours 1 O at 1.00 Å
H ×1 at 0.3079 0.6260 0.8991; neighbours 1 O at 1.00 Å
H ×1 at 0.0760 0.5677 0.8489; neighbours 1 O at 0.97 Å
H ×1 at 0.4193 0.3004 0.8961; neighbours 1 O at 0.99 Å
H ×1 at 0.2859 0.2257 0.7801; neighbours 1 O at 0.97 Å
H ×1 at 0.6310 0.7420 0.8999; neighbours 1 O at 1.01 Å
H ×1 at 0.5784 0.9619 0.8493; neighbours 1 O at 0.97 Å
H ×1 at 0.7012 0.5900 0.6058; neighbours 1 O at 0.99 Å
H ×1 at 0.7867 0.7232 0.7196; neighbours 1 O at 0.97 Å
H ×1 at 0.2637 0.3807 0.6030; neighbours 1 O at 1.00 Å
H ×1 at 0.0446 0.4359 0.6529; neighbours 1 O at 0.97 Å
H ×1 at 0.2780 0.7845 0.7183; neighbours 1 O at 0.97 Å
H ×1 at 0.3794 0.7004 0.6050; neighbours 1 O at 0.99 Å
H ×1 at 0.5900 0.2624 0.6050; neighbours 1 O at 1.00 Å
H ×1 at 0.5541 0.0435 0.6551; neighbours 1 O at 0.97 Å
H ×1 at 0.3484 0.6639 0.1137; neighbours 1 O at 1.00 Å
H ×1 at 0.1118 0.6056 0.1280; neighbours 1 O at 0.98 Å
H ×1 at 0.7920 0.4479 0.1150; neighbours 1 O at 1.00 Å
H ×1 at 0.9637 0.3460 0.2066; neighbours 1 O at 0.97 Å
H ×1 at 0.7115 0.9772 0.2277; neighbours 1 O at 0.98 Å
H ×1 at 0.6737 0.7929 0.1241; neighbours 1 O at 1.00 Å
H ×1 at 0.4542 0.3404 0.1085; neighbours 1 O at 0.99 Å
H ×1 at 0.5108 0.1073 0.1230; neighbours 1 O at 0.97 Å
O ×1 at 0.4506 0.4441 0.4213; neighbours 1 O at 1.49 Å
O ×1 at 0.5417 0.5377 0.9530; neighbours 1 O at 1.49 Å
O ×1 at 0.4754 0.4693 0.5522; neighbours 1 O at 1.49 Å
O ×1 at 0.5697 0.5632 0.0840; neighbours 1 O at 1.49 Å
O ×1 at 0.0606 0.2877 0.3616; neighbours 2 H at 0.98–0.99 Å, 1 Ba at 2.80 Å
O ×1 at 0.7883 0.6212 0.3742; neighbours 2 H at 0.96–1.03 Å, 1 Ba at 2.79 Å
O ×1 at 0.6176 0.0693 0.3684; neighbours 2 H at 0.98–1.00 Å, 1 Ba at 2.75 Å
O ×1 at 0.2750 0.8026 0.3701; neighbours 2 H at 0.98–1.00 Å, 1 Ba at 2.75 Å
O ×1 at 0.8649 0.3465 0.8583; neighbours 2 H at 0.97–1.00 Å, 1 Ba at 2.81 Å
O ×1 at 0.1789 0.6830 0.8574; neighbours 2 H at 0.97–1.00 Å, 1 Ba at 2.81 Å
O ×1 at 0.3498 0.1751 0.8529; neighbours 2 H at 0.97 Å, 1 Ba at 2.81 Å
O ×1 at 0.6925 0.8617 0.8605; neighbours 2 H at 0.97–1.01 Å, 1 Ba at 2.78 Å
O ×1 at 0.8308 0.6613 0.6451; neighbours 2 H at 0.97–0.99 Å, 1 Ba at 2.80 Å
O ×1 at 0.1428 0.3204 0.6414; neighbours 2 H at 0.97–1.00 Å, 1 Ba at 2.77 Å
O ×1 at 0.3215 0.8298 0.6443; neighbours 2 H at 0.97–0.99 Å, 1 Ba at 2.80 Å
O ×1 at 0.6643 0.1458 0.6451; neighbours 2 H at 0.97–1.00 Å, 1 Ba at 2.79 Å
O ×1 at 0.2094 0.7264 0.1334; neighbours 2 H at 0.98–1.00 Å, 1 Ba at 2.77 Å
O ×1 at 0.9386 0.3902 0.1271; neighbours 2 H at 0.97–1.00 Å, 1 Ba at 2.74 Å
O ×1 at 0.7467 0.9310 0.1484; neighbours 2 H at 0.98–1.00 Å, 1 Ba at 2.79 Å
O ×1 at 0.3906 0.2006 0.1178; neighbours 2 H at 0.97–0.99 Å, 1 Ba at 2.68 Å
Volume 229.4 Å³ per formula unit, formation energy -33.12 eV per formula unit

TiVO3
Space group P1 (No. 1), 20 atoms in the conventional cell
Cell: a = 5.012 Å, b = 5.473 Å, c = 7.441 Å, α = 83.03 °, β = 89.94 °, γ = 89.87 °
Ti ×1 at 0.5028 0.2092 0.8445; neighbours 6 O at 1.89–2.10 Å, 1 Ti at 2.74 Å, 1 V at 2.87 Å
Ti ×1 at 0.4928 0.8168 0.6482; neighbours 6 O at 1.98–2.09 Å, 1 Ti at 2.74 Å, 1 V at 2.86 Å
Ti ×1 at 0.9993 0.6843 0.3550; neighbours 6 O at 1.94–2.09 Å, 2 V at 2.69–2.84 Å
Ti ×1 at 0.5017 0.8008 0.1460; neighbours 6 O at 1.91–2.11 Å, 1 V at 2.72 Å
V ×1 at 0.0001 0.6886 0.8472; neighbours 6 O at 2.04–2.09 Å, 1 V at 2.64 Å
V ×1 at 0.9983 0.3122 0.6568; neighbours 6 O at 2.00–2.09 Å, 1 V at 2.64 Å, 2 Ti at 2.84–2.87 Å
V ×1 at 0.4996 0.1880 0.3434; neighbours 6 O at 2.02–2.09 Å, 2 Ti at 2.72–2.86 Å, 1 V at 2.88 Å
V ×1 at 0.0040 0.3044 0.1576; neighbours 6 O at 2.03–2.08 Å, 1 Ti at 2.69 Å, 1 V at 2.88 Å
O ×1 at 0.3193 0.5037 0.7503; neighbours 2 Ti at 1.91–1.99 Å, 2 V at 2.07–2.09 Å
O ×1 at 0.8344 0.3396 0.9083; neighbours 1 Ti at 1.89 Å, 3 V at 2.03–2.08 Å
O ×1 at 0.6516 0.1554 0.5984; neighbours 2 V at 2.01–2.03 Å, 2 Ti at 2.01–2.03 Å
O ×1 at 0.1967 0.0026 0.7483; neighbours 2 Ti at 1.99–2.09 Å, 2 V at 2.01–2.04 Å
O ×1 at 0.6444 0.8478 0.9053; neighbours 3 Ti at 1.92–2.10 Å, 1 V at 2.05 Å
O ×1 at 0.1557 0.3492 0.4080; neighbours 1 Ti at 1.99 Å, 3 V at 2.00–2.06 Å
O ×1 at 0.8364 0.6616 0.5926; neighbours 2 Ti at 1.94–1.98 Å, 2 V at 2.08 Å
O ×1 at 0.3550 0.1498 0.0866; neighbours 2 Ti at 1.94–2.04 Å, 2 V at 2.05–2.08 Å
O ×1 at 0.3383 0.8408 0.4017; neighbours 3 Ti at 1.95–2.11 Å, 1 V at 2.06 Å
O ×1 at 0.1663 0.6540 0.1017; neighbours 2 Ti at 1.91–2.09 Å, 2 V at 2.06–2.08 Å
O ×1 at 0.6911 0.5090 0.2481; neighbours 2 Ti at 1.93–2.03 Å, 2 V at 2.05–2.08 Å
O ×1 at 0.8120 0.9823 0.2518; neighbours 2 Ti at 1.95–2.06 Å, 2 V at 2.06–2.09 Å
Volume 50.6 Å³ per formula unit, formation energy -14.36 eV per formula unit

K2Zr
Space group C2 (No. 5), 12 atoms in the conventional cell
Cell: a = 18.267 Å, b = 3.330 Å, c = 10.367 Å, β = 118.25 °
K ×4 at 0.2680 0.9921 0.1953; neighbours 7 K at 3.33–4.32 Å, 3 Zr at 3.64–3.81 Å
K ×2 at 0.5000 0.4984 0.5000; neighbours 6 K at 3.33–4.26 Å, 4 Zr at 4.08 Å
K ×2 at 0.5000 0.5133 0.0000; neighbours 4 K at 3.33–4.32 Å, 4 Zr at 4.33–4.36 Å
Zr ×4 at 0.6785 0.0007 0.4192; neighbours 4 Zr at 2.87–3.33 Å, 7 K at 3.64–4.36 Å
Volume 138.9 Å³ per formula unit, formation energy 2.20 eV per formula unit

Sr3Ca5Mn8O21
Space group P1 (No. 1), 148 atoms in the conventional cell
Cell: a = 10.818 Å, b = 10.870 Å, c = 15.289 Å, α = 90.24 °, β = 90.67 °, γ = 90.98 °
Sr: neighbours 8 to 12 O at 2.39–3.36 Å
Ca: neighbours 6 to 12 O at 2.26–3.15 Å
Mn: neighbours 4 to 6 O at 1.79–2.58 Å
O: neighbours 2 Mn at 1.79–2.58 Å, 0 to 4 Ca at 2.26–3.15 Å, 0 to 3 Sr at 2.39–3.36 Å
Volume 449.3 Å³ per formula unit, formation energy -93.64 eV per formula unit

---

Relaxed crystal structure (±0.05 eV/atom)

BaH2O2
Space group P2_1/c (No. 14), 100 atoms in the conventional cell
Cell: a = 7.050 Å, b = 10.803 Å, c = 17.669 Å, β = 111.72 °
Ba ×4 at 0.8142 0.3260 0.7460
Ba ×4 at 0.4659 0.4760 0.8757
Ba ×4 at 0.2027 0.0208 0.1260
Ba ×4 at 0.0572 0.3276 0.9876
Ba ×4 at 0.5732 0.1704 0.0075
H ×4 at 0.9644 0.0634 0.7174
H ×4 at 0.3206 0.2856 0.7623
H ×4 at 0.7810 0.5909 0.8328
H ×4 at 0.6538 0.9307 0.1659
H ×4 at 0.1695 0.2027 0.8582
H ×4 at 0.9823 0.2927 0.1357
H ×4 at 0.6056 0.2412 0.8410
H ×4 at 0.4133 0.2556 0.1545
H ×4 at 0.2157 0.0456 0.9271
H ×4 at 0.8564 0.4492 0.0738
O ×4 at 0.8753 0.0735 0.7474
O ×4 at 0.4285 0.3201 0.7476
O ×4 at 0.8571 0.5170 0.8558
O ×4 at 0.6012 0.0003 0.1303
O ×4 at 0.2107 0.2879 0.8695
O ×4 at 0.9489 0.2091 0.1163
O ×4 at 0.7267 0.2262 0.8893
O ×4 at 0.4312 0.2846 0.1053
O ×4 at 0.1851 0.0594 0.9756
O ×4 at 0.7388 0.4523 0.0231
Volume 62.5 Å³ per formula unit, formation energy -2.007 eV/atom

---

Crystal structures of BaH2N2O5 (±6 kJ/mol)

a) P6_5, 125.9 Å³ per formula unit, energy above the lowest 0.0 kJ/mol
   Ba: 10 O at 2.75–3.24 Å
   H: 1 O at 0.97 Å
   N: 2 O at 1.25 Å
   O: 0 to 1 N at 1.25 Å, 2 Ba at 2.75–3.24 Å, 0 to 2 H at 0.97 Å
b) P6_1, 125.9 Å³ per formula unit, energy above the lowest 0.0 kJ/mol
   Ba: 10 O at 2.75–3.24 Å
   H: 1 O at 0.97 Å
   N: 2 O at 1.25 Å
   O: 0 to 1 N at 1.25 Å, 2 Ba at 2.75–3.24 Å, 0 to 2 H at 0.97 Å